Lowest-energy products of mixtures of solids, 0 K (computed)

ErCl3 + In: no products of lower energy found
YbF3 + Pd: no products of lower energy found
5 Sm2Te3 + 5 CrTe3 -> Cr5Te8 + 8 SmTe2 + 2 SmTe3   -176 ± 120 kJ/mol
3 PCl5 + 5 Y -> 3 P + 5 YCl3   -3777 ± 40 kJ/mol

SiF4 + Pt: no products of lower energy found

SnF4 + 2 Ca = Sn + 2 CaF2
Formation energies (kcal/mol): SnF4 -297.75; Ca 0.00; Sn 0.00; CaF2 -294.61.
ΔE = 1×(0.00) + 2×(-294.61) − 1×(-297.75) − 2×(0.00) ≈ -291 ± 3 kcal/mol

ZnTe + Tl: no products of lower energy found

PbF2 + Ba = Pb + BaF2
Formation energies (kcal/mol): PbF2 -160.61; Ba 0.00; Pb 0.00; BaF2 -290.13.
ΔE = 1×(0.00) + 1×(-290.13) − 1×(-160.61) − 1×(0.00) ≈ -130 ± 1.8 kcal/mol

2 Bi2S3 + 3 Os = 4 Bi + 3 OsS2
Formation energies (kcal/mol): Bi2S3 -34; Os 0; Bi 0; OsS2 -33.
ΔE = 4×(0) + 3×(-33) − 2×(-34) − 3×(0) = -31 ± 10 kcal/mol

SnSe + HfSe2: no products of lower energy found

NiO + Na2O = Na2NiO2
Formation energies (kcal/mol): NiO -57; Na2O -99; Na2NiO2 -168.
ΔE = 1×(-168) − 1×(-57) − 1×(-99) = -12 ± 1.9 kcal/mol

CeCl3 + LaCl3: no products of lower energy found

EuI2 + Rh: no products of lower energy found

12 BiBr3 + 9 Zr = 2 Bi + 6 ZrBr3 + Bi10Zr3Br18
Formation energies (kcal/mol): BiBr3 -62.3; Zr 0.0; Bi 0.0; ZrBr3 -144.4; Bi10Zr3Br18 -658.2.
ΔE = 2×(0.0) + 6×(-144.4) + 1×(-658.2) − 12×(-62.3) − 9×(0.0) ≈ -777 ± 18 kcal/mol

AsBr3 + AuBr3: no products of lower energy found

PdTe + Ag: no products of lower energy found

3 IrS2 + 4 Pm ⟶ 3 Ir + 2 Pm2S3
Formation energies (kJ/mol): IrS2 -133; Pm 0; Ir 0; Pm2S3 -1139.
ΔE = 3×(0) + 2×(-1139) − 3×(-133) − 4×(0) = -1879 ± 40 kJ/mol

3 HgO + 2 Fe ⟶ 3 Hg + Fe2O3
Formation energies (kJ/mol): HgO -89.7; Fe 0.0; Hg 0.0; Fe2O3 -830.3.
ΔE = 3×(0.0) + 1×(-830.3) − 3×(-89.7) − 2×(0.0) ≈ -561 ± 15 kJ/mol

OsBr4 + HgBr2: no products of lower energy found

TbCl3 + CuCl2: no products of lower energy found

SrBr2 + HgBr2: no products of lower energy found

SiSe2 + 4 Pd ⟶ 2 PdSe + Pd2Si
Formation energies (kJ/mol): SiSe2 -151.4; Pd 0.0; PdSe -74.8; Pd2Si -208.9.
ΔE = 2×(-74.8) + 1×(-208.9) − 1×(-151.4) − 4×(0.0) ≈ -207 ± 30 kJ/mol